Relaxed crystal structures (computed, ±1.2 kcal/mol per atom)

Ho2Fe12P7
Space group P-6 (No. 174), 21 atoms in the conventional cell
Cell: a = 8.978 Å, c = 3.627 Å
Ho ×1 at 0.3333 0.6667 0.5000; neighbours 9 P at 2.84–3.72 Å, 12 Fe at 2.98–3.16 Å, 2 Ho at 3.63 Å
Ho ×1 at 0.6667 0.3333 0.0000; neighbours 6 P at 2.81 Å, 12 Fe at 2.96–3.50 Å, 2 Ho at 3.63 Å
Fe ×3 at 0.6290 0.5735 0.5000; neighbours 4 P at 2.24–2.30 Å, 5 Fe at 2.45–2.77 Å, 3 Ho at 2.96–3.16 Å
Fe ×3 at 0.1186 0.8446 0.5000; neighbours 4 P at 2.14–2.28 Å, 7 Fe at 2.45–2.68 Å, 1 Ho at 3.06 Å
Fe ×3 at 0.0480 0.6144 0.0000; neighbours 4 P at 2.26–2.30 Å, 5 Fe at 2.58–2.63 Å, 3 Ho at 2.98–3.07 Å
Fe ×3 at 0.8800 0.7833 0.0000; neighbours 5 P at 2.30–2.54 Å, 9 Fe at 2.62–2.92 Å, 1 Ho at 3.50 Å
P ×3 at 0.8856 0.5882 0.5000; neighbours 7 Fe at 2.20–2.54 Å, 3 Ho at 2.81–3.72 Å
P ×3 at 0.2878 0.8839 0.0000; neighbours 7 Fe at 2.26–2.30 Å, 2 Ho at 2.84 Å
P ×1 at 0.0000 0.0000 0.5000; neighbours 9 Fe at 2.14–2.48 Å
Volume 253.2 Å³ per formula unit, formation energy -325 kcal/mol

HoReFe11
Space group Imm2 (No. 44), 26 atoms in the conventional cell
Cell: a = 4.710 Å, b = 8.398 Å, c = 8.533 Å
Ho ×2 at 0.0000 0.5000 0.0041; neighbours 19 Fe at 2.99–3.24 Å, 1 Re at 3.12 Å, 2 Ho at 4.71 Å
Fe ×8 at 0.7505 0.2500 0.2505; neighbours 9 Fe at 2.35–2.61 Å, 1 Re at 2.59 Å, 2 Ho at 3.20–3.24 Å
Fe ×2 at 0.5000 0.5000 0.2292; neighbours 10 Fe at 2.42–2.69 Å, 2 Ho at 3.04 Å
Fe ×2 at 0.5000 0.5000 0.7705; neighbours 8 Fe at 2.41–2.68 Å, 2 Re at 2.61 Å, 2 Ho at 3.09 Å
Fe ×4 at 0.0000 0.2187 0.4988; neighbours 9 Fe at 2.44–2.69 Å, 1 Re at 2.65 Å, 2 Ho at 2.99 Å
Fe ×2 at 0.0000 0.5000 0.3600; neighbours 1 Re at 2.38 Å, 12 Fe at 2.58–2.89 Å, 1 Ho at 3.04 Å
Fe ×4 at 0.5000 0.6422 0.4988; neighbours 11 Fe at 2.39–2.89 Å, 2 Re at 2.90 Å, 1 Ho at 3.00 Å
Re ×2 at 0.0000 0.5000 0.6389; neighbours 13 Fe at 2.38–2.90 Å, 1 Ho at 3.12 Å
Volume 168.8 Å³ per formula unit, formation energy 8 kcal/mol

HoFeRu
Space group Imma (No. 74), 12 atoms in the conventional cell
Cell: a = 5.099 Å, b = 5.369 Å, c = 7.360 Å
Ho ×4 at 0.0000 0.2500 0.1252; neighbours 6 Ru at 3.02–3.07 Å, 6 Fe at 3.04–3.11 Å, 4 Ho at 3.14–3.26 Å
Fe ×4 at 0.2500 0.7500 0.2500; neighbours 2 Fe at 2.55 Å, 4 Ru at 2.61 Å, 6 Ho at 3.04–3.11 Å
Ru ×4 at 0.5000 0.5000 0.0000; neighbours 4 Fe at 2.61 Å, 2 Ru at 2.68 Å, 6 Ho at 3.02–3.07 Å
Volume 50.4 Å³ per formula unit, formation energy -16 kcal/mol

Relaxed crystal structure

### Ho6FeSb2
Space group P-62m (No. 189), 9 atoms in the conventional cell
Cell: a = 8.060 Å, c = 4.104 Å
Ho ×3 at 0.2367 0.0000 0.5000; neighbours 2 Fe at 2.80 Å, 2 Sb at 3.15 Å, 10 Ho at 3.30–4.10 Å
Ho ×3 at 0.5994 0.0000 0.0000; neighbours 4 Sb at 3.20 Å, 1 Fe at 3.23 Å, 12 Ho at 3.48–4.26 Å
Fe ×1 at 0.0000 0.0000 0.0000; neighbours 9 Ho at 2.80–3.23 Å
Sb ×2 at 0.3333 0.6667 0.5000; neighbours 9 Ho at 3.15–3.20 Å
Volume 230.9 Å³ per formula unit, formation energy -138 kcal/mol